## Relaxed crystal structures (computed, ±0.03 eV/atom)

### MgMo2W2Te4S4
Space group P1 (No. 1), 13 atoms in the conventional cell
Cell: a = 3.333 Å, b = 3.333 Å, c = 38.038 Å, α = 88.86 °, β = 88.15 °, γ = 60.00 °
Mg ×1 at 0.0183 0.5368 0.5465; neighbours 1 S at 2.65 Å, 1 Te at 3.14 Å
Te ×1 at 0.9519 0.5276 0.7280; neighbours 3 W at 2.69 Å
Te ×1 at 0.1845 0.5619 0.0588; neighbours 3 W at 2.69 Å
Te ×1 at 0.1509 0.5562 0.1576; neighbours 3 W at 2.69 Å
Te ×1 at 0.9855 0.5332 0.6292; neighbours 3 W at 2.69 Å, 1 Mg at 3.14 Å
Mo ×1 at 0.3927 0.8712 0.4374; neighbours 6 S at 2.44 Å
Mo ×1 at 0.1112 0.5474 0.2806; neighbours 6 S at 2.44 Å
W ×1 at 0.5010 0.8924 0.1081; neighbours 6 Te at 2.69 Å, 6 W at 3.33 Å
W ×1 at 0.6353 0.1971 0.6786; neighbours 6 Te at 2.69 Å, 6 W at 3.33 Å
S ×1 at 0.4311 0.8784 0.3202; neighbours 3 Mo at 2.44 Å
S ×1 at 0.0727 0.5401 0.3980; neighbours 3 Mo at 2.44 Å
S ×1 at 0.0460 0.5356 0.4768; neighbours 3 Mo at 2.44 Å, 1 Mg at 2.65 Å
S ×1 at 0.4580 0.8830 0.2410; neighbours 3 Mo at 2.44 Å
Volume 365.7 Å³ per formula unit, formation energy -0.396 eV/atom

---

### MgMo2W2Te4S4
Space group Cm (No. 8), 26 atoms in the conventional cell
Cell: a = 5.797 Å, b = 3.347 Å, c = 38.630 Å, β = 92.90 °
Mg ×2 at 0.3911 0.5000 0.3765; neighbours 2 S at 2.65 Å
Te ×2 at 0.8320 0.5000 0.7017; neighbours 3 W at 2.69 Å
Te ×2 at 0.4456 0.0000 0.0512; neighbours 3 W at 2.69 Å
Te ×2 at 0.4783 0.0000 0.1482; neighbours 3 W at 2.69 Å
Te ×2 at 0.7993 0.5000 0.6047; neighbours 3 W at 2.69 Å
Mo ×2 at 0.2603 0.0000 0.4839; neighbours 6 S at 2.44 Å
Mo ×2 at 0.5196 0.0000 0.2691; neighbours 6 S at 2.44 Å
W ×2 at 0.2952 0.5000 0.0996; neighbours 6 Te at 2.69 Å, 6 W at 3.35 Å
W ×2 at 0.4823 0.5000 0.6533; neighbours 6 Te at 2.69 Å, 6 W at 3.35 Å
S ×2 at 0.3661 0.5000 0.3079; neighbours 3 Mo at 2.44 Å, 1 Mg at 2.65 Å
S ×2 at 0.4140 0.5000 0.4451; neighbours 3 Mo at 2.44 Å, 1 Mg at 2.65 Å
S ×2 at 0.4401 0.5000 0.5226; neighbours 3 Mo at 2.44 Å
S ×2 at 0.3399 0.5000 0.2304; neighbours 3 Mo at 2.44 Å
Volume 374.3 Å³ per formula unit, formation energy -0.412 eV/atom